Mixtures of solids and their lowest-energy products at 0 K (computed)

Ir2S3 + Ho2S3: no products of lower energy found
3 TlF3 + 2 Bi -> TlF + 2 TlBiF4   -6.57 ± 0.3 eV
Rh2S3 + K2S: no products of lower energy found